MgGa4W2O12 polymorphs (calculated, ±12 kJ/mol)

A) P2, 195.2 Å³ per formula unit, energy above the lowest 0.0 kJ/mol; a = 4.647 Å, b = 8.996 Å, c = 4.670 Å, β = 90.8 °
   Mg: 6 O at 1.86–2.19 Å
   Ga: 6 O at 1.93–2.10 Å
   W: 6 O at 1.90–2.07 Å
   O: 0 to 1 Mg at 1.86–2.19 Å, 2 Ga at 1.93–2.10 Å, 1 W at 1.90–2.07 Å
B) Amm2, 229.6 Å³ per formula unit, energy above the lowest 145.3 kJ/mol; a = 9.093 Å, b = 6.155 Å, c = 8.205 Å
   Mg: 4 O at 1.85–1.95 Å
   Ga: 4 to 5 O at 1.80–2.07 Å
   W: 6 O at 1.70–2.77 Å
   O: 0 to 2 Ga at 1.80–2.07 Å, 0 to 1 Mg at 1.85–1.95 Å, 1 W at 1.70–2.77 Å
C) P-4, 196.6 Å³ per formula unit, energy above the lowest 14.9 kJ/mol; a = 4.661 Å, c = 9.049 Å
   Mg: 4 O at 1.86 Å
   Ga: 6 O at 1.92–2.06 Å
   W: 6 O at 1.92–2.06 Å
   O: 0 to 1 Mg at 1.86 Å, 2 Ga at 1.92–2.06 Å, 1 W at 1.92–2.06 Å

* * *

MgGd2Mo2Cl2O8 polymorphs (±2 kcal/mol)

A) C2, 245.2 Å³ per formula unit, relative energy 3.0 kcal/mol; a = 10.621 Å, b = 7.122 Å, c = 6.894 Å, β = 109.8 °
   Gd (0.234, 0.993, 0.108): 6 O at 2.28–2.52 Å, 2 Cl at 2.89–2.96 Å
   Mg (0.500, 0.186, 0.500): 4 O at 2.10–2.15 Å, 2 Cl at 2.55 Å
   Mo (0.643, 0.003, 0.269): 4 O at 1.81–1.83 Å
   Cl (0.497, 0.450, 0.748): 1 Mg at 2.55 Å, 2 Gd at 2.89–2.96 Å
   O (0.310, 0.075, 0.461): 1 Mo at 1.83 Å, 1 Mg at 2.10 Å, 1 Gd at 2.36 Å
   O (0.681, 0.806, 0.132): 1 Mo at 1.81 Å, 2 Gd at 2.32–2.52 Å
   O (0.277, 0.177, 0.846): 1 Mo at 1.83 Å, 2 Gd at 2.28–2.40 Å
   O (0.536, 0.012, 0.769): 1 Mo at 1.83 Å, 1 Mg at 2.15 Å, 1 Gd at 2.30 Å
B) C2, 256.0 Å³ per formula unit, relative energy 0.0 kcal/mol; a = 12.204 Å, b = 5.967 Å, c = 7.181 Å, β = 101.8 °
   Gd (0.187, 0.457, 0.847): 6 O at 2.21–2.49 Å, 2 Cl at 2.85–3.62 Å
   Mg (0.500, 0.300, 0.000): 4 O at 2.10 Å, 2 Cl at 2.54 Å
   Mo (0.359, 0.972, 0.717): 4 O at 1.76–1.92 Å
   Cl (0.424, 0.538, 0.238): 1 Mg at 2.54 Å, 2 Gd at 2.85–3.62 Å
   O (0.184, 0.500, 0.532): 1 Mo at 1.76 Å, 1 Gd at 2.28 Å
   O (0.317, 0.749, 0.857): 1 Mo at 1.80 Å, 2 Gd at 2.34–2.47 Å
   O (0.167, 0.709, 0.115): 1 Mo at 1.92 Å, 1 Mg at 2.10 Å, 2 Gd at 2.29–2.49 Å
   O (0.492, 0.045, 0.202): 1 Mo at 1.85 Å, 1 Mg at 2.12 Å, 1 Gd at 2.21 Å

* * *

MgGd2S4 polymorphs (±7 meV/atom)

a) Pnma, 162.8 Å³ per formula unit, energy above the lowest 75 meV/atom; a = 12.658 Å, b = 3.854 Å, c = 13.352 Å
   Gd: 6 S at 2.66–2.84 Å
   Mg: 5 S at 2.53–2.63 Å
   S: 0 to 3 Mg at 2.53–2.63 Å, 2 to 4 Gd at 2.66–2.84 Å

b) Pca2_1, 152.5 Å³ per formula unit, energy above the lowest 0 meV/atom; a = 12.667 Å, b = 7.576 Å, c = 12.714 Å
   Gd: 6 to 7 S at 2.68–3.00 Å
   Mg: 6 S at 2.52–2.73 Å
   S: 1 to 2 Mg at 2.52–2.73 Å, 3 to 4 Gd at 2.68–3.00 Å

c) I-42d, 141.1 Å³ per formula unit, energy above the lowest 40 meV/atom; a = 8.126 Å, c = 8.545 Å
   Gd: 8 S at 2.70–3.06 Å
   Mg: 4 S at 2.59 Å
   S: 1 Mg at 2.59 Å, 4 Gd at 2.70–3.06 Å

d) Fd-3m, 173.8 Å³ per formula unit, energy above the lowest 25 meV/atom; a = 11.162 Å
   Gd: 6 S at 2.75 Å
   Mg: 4 S at 2.49 Å
   S: 1 Mg at 2.49 Å, 3 Gd at 2.75 Å

* * *

MgGd6WO12 polymorphs (±3 kcal/mol)

1) P1, 268.3 Å³ per formula unit, relative energy 23.7 kcal/mol; a = 6.531 Å, b = 6.551 Å, c = 6.582 Å, α = 99.8 °, β = 99.3 °, γ = 99.5 °
   Gd: 7 O at 2.23–2.92 Å
   Mg: 6 O at 2.11–2.17 Å
   W: 6 O at 2.00–2.10 Å
   O: 0 to 1 W at 2.00–2.10 Å, 3 to 4 Gd at 2.23–2.92 Å, 0 to 1 Mg at 2.11–2.17 Å

2) P-1, 282.5 Å³ per formula unit, relative energy 0.0 kcal/mol; a = 6.568 Å, b = 6.569 Å, c = 6.594 Å, α = 93.7 °, β = 94.2 °, γ = 93.7 °
   Gd: 6 O at 2.26–2.42 Å
   Mg: 6 O at 2.09 Å
   W: 6 O at 2.05–2.10 Å
   O: 0 to 1 W at 2.05–2.10 Å, 3 Gd at 2.26–2.42 Å, 0 to 1 Mg at 2.09 Å